Relaxed crystal structures (calculated, from a machine-learned potential, ±5 kJ/mol per atom)

MgH
Space group R-3m (No. 166), 12 atoms in the conventional cell
Cell: a = 3.236 Å, c = 16.542 Å
Mg ×6 at 0.0000 0.0000 0.2458
H ×6 at 0.3333 0.6667 0.0438
Volume 25.0 Å³ per formula unit, formation energy -7 kJ/mol

MgH2
Space group Pbca (No. 61), 24 atoms in the conventional cell
Cell: a = 4.718 Å, b = 9.269 Å, c = 4.837 Å
Mg ×8 at 0.7749 0.6172 0.0294
H ×8 at 0.0149 0.9738 0.2429
H ×8 at 0.8321 0.2026 0.3804
Volume 26.4 Å³ per formula unit, formation energy -63 kJ/mol

Mg149H
Space group Cm (No. 8), 300 atoms in the conventional cell
Cell: a = 27.519 Å, b = 15.891 Å, c = 15.540 Å, β = 90.01 °
Mg: neighbours 11 to 12 Mg at 3.11–3.25 Å, 0 to 1 H at 1.91–1.97 Å
H: neighbours 3 Mg at 1.91–1.97 Å
Volume 3397.7 Å³ per formula unit, formation energy 85 kJ/mol

MgMnHO2
Space group Cm (No. 8), 10 atoms in the conventional cell
Cell: a = 5.478 Å, b = 3.160 Å, c = 7.442 Å, β = 103.56 °
Mg ×2 at 0.7406 0.0000 0.3335
Mn ×2 at 0.4640 0.5000 0.9894
H ×2 at 0.5443 0.0000 0.7184
O ×2 at 0.5871 0.0000 0.8525
O ×2 at 0.8618 0.5000 0.1910
Volume 62.6 Å³ per formula unit, formation energy -782 kJ/mol